# Mixtures of solids and their lowest-energy products at 0 K (calculated, from a machine-learned potential)

H2O + Co: no products of lower energy found
7 Hg2I2 + 6 NbI5 = 14 HgI2 + 2 Nb3I8   -376 ± 30 kJ/mol
YbF3 + Hf: no products of lower energy found

---

# Crystal structures of H2O (±7 meV/atom)

a) P2_1, 31.3 Å³ per formula unit, relative energy 0 meV/atom; a = 4.421 Å, b = 7.229 Å, c = 4.497 Å, β = 119.4 °
   H (0.344, 0.792, 0.184): 1 O at 0.98 Å
   H (0.082, 0.507, 0.028): 1 O at 0.98 Å
   H (0.532, 0.465, 0.573): 1 O at 0.98 Å
   H (0.565, 0.006, 0.973): 1 O at 0.98 Å
   O (0.323, 0.551, 0.155): 2 H at 0.98 Å
   O (0.348, 0.928, 0.186): 2 H at 0.98 Å

b) Cmc2_1, 31.3 Å³ per formula unit, relative energy 0 meV/atom; a = 4.429 Å, b = 7.825 Å, c = 7.234 Å
   H (0.176, 0.264, 0.563): 1 O at 0.98 Å
   H (0.500, 0.159, 0.778): 1 O at 0.98 Å
   H (0.000, 0.462, 0.104): 1 O at 0.98 Å
   O (0.500, 0.172, 0.019): 2 H at 0.98 Å
   O (0.500, 0.158, 0.642): 2 H at 0.98 Å

c) R-3, 24.3 Å³ per formula unit, relative energy 2 meV/atom; a = 12.781 Å, c = 6.175 Å
   H (0.238, 0.306, 0.563): 1 O at 0.98 Å
   H (0.440, 0.883, 0.152): 1 O at 0.98 Å
   H (0.152, 0.201, 0.993): 1 O at 0.98 Å
   H (0.223, 0.218, 0.203): 1 O at 0.98 Å
   O (0.435, 0.292, 0.815): 2 H at 0.98 Å
   O (0.358, 0.888, 0.616): 2 H at 0.98 Å

---

# Mixtures of solids and their lowest-energy products at 0 K

H2O + 3 UO3 ⟶ U3H2O10
Formation energies (kJ/mol): H2O -323.10; UO3 -1242.60; U3H2O10 -4063.37.
ΔE = 1×(-4063.37) − 1×(-323.10) − 3×(-1242.60) ≈ -12 ± 50 kJ/mol

BBr3 + Tb ⟶ B + TbBr3
Formation energies (kJ/mol): BBr3 -233.4; Tb 0.0; B 0.0; TbBr3 -781.8.
ΔE = 1×(0.0) + 1×(-781.8) − 1×(-233.4) − 1×(0.0) ≈ -548 ± 10 kJ/mol

12 AsF5 + 15 Pb ⟶ 2 As + 10 AsF3 + 15 PbF2
Formation energies (kJ/mol): AsF5 -1275.8; Pb 0.0; As 0.0; AsF3 -869.0; PbF2 -672.0.
ΔE = 2×(0.0) + 10×(-869.0) + 15×(-672.0) − 12×(-1275.8) − 15×(0.0) ≈ -3460 ± 80 kJ/mol

CrN + Mg3N2: no products of lower energy found

YbBr3 + GdBr3: no products of lower energy found

SmF3 + FeF2: no products of lower energy found